Relaxed crystal structures (calculated, ±0.03 eV per atom)

Fe3P2O16
Space group P-1 (No. 2), 21 atoms in the conventional cell
Cell: a = 4.429 Å, b = 7.961 Å, c = 9.243 Å, α = 102.21 °, β = 102.03 °, γ = 97.88 °
Fe ×1; neighbours 4 O at 1.87–2.34 Å
Fe ×2; neighbours 6 O at 1.94–2.07 Å
P ×2; neighbours 4 O at 1.53–1.55 Å
O ×2; neighbours 1 P at 1.53 Å, 1 Fe at 1.95 Å
O ×2; neighbours 1 P at 1.53 Å, 1 Fe at 1.94 Å
O ×2; neighbours 1 P at 1.54 Å, 1 Fe at 1.87 Å
O ×2; neighbours 1 P at 1.55 Å, 2 Fe at 2.07 Å
O ×2; neighbours 1 O at 1.31 Å, 1 Fe at 2.00 Å
O ×2; neighbours 1 O at 1.21 Å
O ×2; neighbours 1 O at 1.31 Å, 1 Fe at 2.04 Å
O ×2; neighbours 1 O at 1.21 Å, 1 Fe at 2.34 Å
Volume 305.9 Å³ per formula unit, formation energy -25.53 eV per formula unit

FeP2O7
Space group P-1 (No. 2), 40 atoms in the conventional cell
Cell: a = 6.255 Å, b = 9.449 Å, c = 10.298 Å, α = 64.95 °, β = 86.76 °, γ = 73.09 °
Fe ×2; neighbours 6 O at 1.95–2.06 Å
Fe ×2; neighbours 6 O at 1.84–2.35 Å
P ×2; neighbours 4 O at 1.49–1.58 Å
P ×2; neighbours 4 O at 1.48–1.59 Å
P ×2; neighbours 4 O at 1.50–1.60 Å
P ×2; neighbours 4 O at 1.48–1.59 Å
O ×2; neighbours 1 P at 1.53 Å, 2 Fe at 2.06–2.35 Å
O ×2; neighbours 1 P at 1.53 Å, 1 Fe at 1.86 Å
O ×2; neighbours 2 P at 1.58–1.60 Å
O ×2; neighbours 1 P at 1.50 Å, 1 Fe at 1.95 Å
O ×2; neighbours 1 P at 1.54 Å, 1 Fe at 1.84 Å
O ×2; neighbours 1 P at 1.48 Å, 1 Fe at 1.96 Å
O ×2; neighbours 1 P at 1.49 Å, 1 Fe at 2.03 Å
O ×2; neighbours 1 P at 1.50 Å, 1 Fe at 1.95 Å
O ×2; neighbours 1 P at 1.54 Å, 1 Fe at 1.85 Å
O ×2; neighbours 2 P at 1.59 Å
O ×2; neighbours 1 P at 1.48 Å, 1 Fe at 1.96 Å
O ×2; neighbours 1 P at 1.56 Å, 1 Fe at 1.86 Å
O ×2; neighbours 1 P at 1.50 Å, 1 Fe at 1.98 Å
O ×2; neighbours 1 P at 1.57 Å
Volume 131.5 Å³ per formula unit, formation energy -20.03 eV per formula unit

FeP3O9
Space group P-1 (No. 2), 52 atoms in the conventional cell
Cell: a = 9.019 Å, b = 9.331 Å, c = 9.776 Å, α = 104.65 °, β = 109.14 °, γ = 111.58 °
Fe ×2; neighbours 6 O at 1.91–2.23 Å
Fe ×2; neighbours 6 O at 1.88–2.13 Å
P ×2; neighbours 4 O at 1.44–1.64 Å
P ×2; neighbours 4 O at 1.49–1.60 Å
P ×2; neighbours 4 O at 1.49–1.58 Å
P ×2; neighbours 4 O at 1.48–1.61 Å
P ×2; neighbours 4 O at 1.44–1.62 Å
P ×2; neighbours 4 O at 1.48–1.58 Å
O ×2; neighbours 1 P at 1.49 Å, 1 Fe at 1.97 Å
O ×2; neighbours 1 P at 1.44 Å
O ×2; neighbours 2 P at 1.53–1.59 Å
O ×2; neighbours 1 P at 1.53 Å, 2 Fe at 2.10–2.13 Å
O ×2; neighbours 1 P at 1.51 Å, 1 Fe at 1.93 Å
O ×2; neighbours 1 P at 1.49 Å, 1 Fe at 1.99 Å
O ×2; neighbours 2 P at 1.57–1.64 Å
O ×2; neighbours 1 P at 1.49 Å, 1 Fe at 1.88 Å
O ×2; neighbours 1 P at 1.49 Å, 1 Fe at 1.92 Å
O ×2; neighbours 1 P at 1.48 Å, 1 Fe at 1.97 Å
O ×2; neighbours 1 P at 1.52 Å, 2 Fe at 2.13–2.23 Å
O ×2; neighbours 1 P at 1.50 Å, 1 Fe at 1.91 Å
O ×2; neighbours 1 P at 1.48 Å, 1 Fe at 1.98 Å
O ×2; neighbours 2 P at 1.58–1.61 Å
O ×2; neighbours 2 P at 1.58–1.60 Å
O ×2; neighbours 1 P at 1.44 Å
O ×2; neighbours 2 P at 1.56–1.62 Å
O ×2; neighbours 2 P at 1.55–1.62 Å
Volume 163.5 Å³ per formula unit, formation energy -29.30 eV per formula unit